## Crystal structures (computed, ±0.03 eV/atom)

K4Te8O23
Space group Pnma (No. 62), 140 atoms in the conventional cell
Cell: a = 19.248 Å, b = 7.251 Å, c = 14.671 Å
K ×4; neighbours 10 O at 2.86–3.49 Å
K ×4; neighbours 10 O at 2.89–3.37 Å
K ×4; neighbours 10 O at 2.59–3.38 Å
K ×4; neighbours 9 O at 2.71–3.38 Å
Te ×4; neighbours 5 O at 1.80–2.27 Å
Te ×8; neighbours 6 O at 1.86–1.97 Å
Te ×4; neighbours 6 O at 1.85–1.95 Å
Te ×4; neighbours 6 O at 1.90–1.96 Å
Te ×4; neighbours 5 O at 1.91–2.32 Å
Te ×4; neighbours 5 O at 1.90–2.21 Å
Te ×4; neighbours 6 O at 1.90 Å
O ×8; neighbours 2 Te at 1.90–1.95 Å, 2 K at 3.22–3.46 Å
O ×8; neighbours 2 Te at 1.90–2.06 Å, 1 K at 2.89 Å
O ×8; neighbours 2 Te at 1.90–1.97 Å, 1 K at 3.21 Å
O ×4; neighbours 1 Te at 1.80 Å, 1 K at 2.59 Å
O ×8; neighbours 2 Te at 1.87–2.21 Å, 2 K at 2.76–3.05 Å
O ×4; neighbours 2 Te at 1.96 Å, 2 K at 2.96–3.14 Å
O ×4; neighbours 2 Te at 1.93 Å, 2 K at 3.18–3.49 Å
O ×8; neighbours 2 Te at 1.86–2.27 Å, 2 K at 2.86–3.37 Å
O ×8; neighbours 2 Te at 1.85–2.32 Å, 2 K at 2.71–3.01 Å
O ×4; neighbours 2 Te at 1.93 Å, 2 K at 3.33–3.38 Å
O ×4; neighbours 2 Te at 1.90 Å, 1 K at 2.98 Å
O ×4; neighbours 2 Te at 1.90 Å, 1 K at 2.89 Å
O ×8; neighbours 2 Te at 1.92–1.98 Å, 2 K at 3.03–3.09 Å
O ×8; neighbours 2 Te at 1.91–2.02 Å, 2 K at 2.95–3.06 Å
O ×4; neighbours 2 Te at 1.93 Å, 2 K at 3.21–3.38 Å
Volume 511.9 Å³ per formula unit, formation energy -1.339 eV/atom

K2TeO4
Space group P2_1/c (No. 14), 28 atoms in the conventional cell
Cell: a = 6.180 Å, b = 7.996 Å, c = 12.132 Å, β = 116.10 °
K ×4; neighbours 7 O at 2.61–3.43 Å
K ×4; neighbours 6 O at 2.69–2.78 Å
Te ×4; neighbours 4 O at 1.81 Å
O ×4; neighbours 1 Te at 1.81 Å, 3 K at 2.69–2.93 Å
O ×4; neighbours 1 Te at 1.81 Å, 2 K at 2.61–2.72 Å
O ×4; neighbours 1 Te at 1.82 Å, 4 K at 2.71–3.43 Å
O ×4; neighbours 1 Te at 1.82 Å, 4 K at 2.71–3.14 Å
Volume 134.6 Å³ per formula unit, formation energy -1.589 eV/atom